CsGe polymorphs (computed, ±7 meV/atom)

a) P-43n, 77.2 Å³ per formula unit, relative energy 0 meV/atom; a = 13.516 Å
   Cs (0.332, 0.332, 0.332): 6 Ge at 3.72–3.86 Å, 9 Cs at 3.89–4.97 Å
   Cs (0.336, 0.142, 0.065): 6 Ge at 3.59–3.86 Å, 10 Cs at 3.89–5.88 Å
   Ge (0.067, 0.067, 0.067): 3 Ge at 2.57 Å, 6 Cs at 3.72–3.77 Å
   Ge (0.063, 0.316, 0.427): 3 Ge at 2.56–2.59 Å, 6 Cs at 3.59–3.86 Å

b) I4_1/acd, 74.0 Å³ per formula unit, relative energy 5 meV/atom; a = 11.331 Å, c = 18.430 Å; origin choice 2
   Cs (0.644, 0.500, 0.250): 8 Ge at 3.75–3.91 Å, 10 Cs at 3.85–5.67 Å
   Cs (0.619, 0.869, 0.125): 6 Ge at 3.77–3.90 Å, 9 Cs at 3.80–5.49 Å
   Ge (0.559, 0.653, 0.424): 3 Ge at 2.57 Å, 7 Cs at 3.75–3.91 Å

c) Cmcm, 76.5 Å³ per formula unit, relative energy 153 meV/atom; a = 5.643 Å, b = 13.547 Å, c = 4.002 Å
   Cs (0.000, 0.348, 0.750): 7 Ge at 3.71–3.99 Å, 10 Cs at 4.00–5.64 Å
   Ge (0.000, 0.054, 0.750): 2 Ge at 2.48 Å, 7 Cs at 3.71–3.99 Å

---

CsH polymorphs (±0.3 kcal/mol)

A) Pm-3m, 52.8 Å³ per formula unit, relative energy 0.7 kcal/mol
   Cs: 8 H at 3.25 Å
   H: 8 Cs at 3.25 Å
B) Fm-3m, 61.9 Å³ per formula unit, relative energy 0.0 kcal/mol
   Cs: 6 H at 3.14 Å
   H: 6 Cs at 3.14 Å

---

CsH2PO4 polymorphs (±5 kJ/mol)

a) P2_1, 114.7 Å³ per formula unit, relative energy 0.0 kJ/mol; a = 4.912 Å, b = 6.235 Å, c = 7.835 Å, β = 107.1 °
   Cs (0.761, 0.218, 0.238): 13 O at 3.08–3.91 Å
   P (0.710, 0.232, 0.743): 4 O at 1.50–1.58 Å
   H (0.546, 0.985, 0.533): 1 O at 1.01 Å
   H (0.174, 0.224, 0.862): 1 O at 0.99 Å
   O (0.719, 0.017, 0.637): 1 H at 1.01 Å, 1 P at 1.58 Å, 3 Cs at 3.08–3.43 Å
   O (0.712, 0.422, 0.625): 1 P at 1.51 Å, 3 Cs at 3.10–3.38 Å
   O (0.526, 0.726, 0.172): 1 P at 1.50 Å, 3 Cs at 3.11–3.36 Å
   O (0.997, 0.220, 0.899): 1 H at 0.99 Å, 1 P at 1.57 Å, 4 Cs at 3.20–3.91 Å
b) P2_1/c, 114.4 Å³ per formula unit, relative energy 0.0 kJ/mol; a = 4.913 Å, b = 6.228 Å, c = 15.647 Å, β = 107.1 °
   Cs (0.260, 0.752, 0.619): 13 O at 3.08–3.90 Å
   P (0.789, 0.265, 0.629): 4 O at 1.50–1.58 Å
   H (0.325, 0.258, 0.569): 1 O at 0.99 Å
   H (0.046, 0.519, 0.766): 1 O at 1.01 Å
   O (0.025, 0.259, 0.586): 1 P at 1.50 Å, 3 Cs at 3.11–3.35 Å
   O (0.502, 0.253, 0.550): 1 H at 0.99 Å, 1 P at 1.57 Å, 4 Cs at 3.20–3.90 Å
   O (0.787, 0.456, 0.687): 1 P at 1.51 Å, 3 Cs at 3.10–3.37 Å
   O (0.780, 0.050, 0.682): 1 H at 1.01 Å, 1 P at 1.58 Å, 3 Cs at 3.08–3.42 Å
c) P2_1, 114.3 Å³ per formula unit, relative energy 0.0 kJ/mol; a = 4.912 Å, b = 6.233 Å, c = 7.827 Å, β = 107.5 °
   Cs (0.759, 0.244, 0.239): 13 O at 3.08–3.87 Å
   P (0.288, 0.758, 0.257): 4 O at 1.50–1.58 Å
   H (0.823, 0.750, 0.137): 1 O at 0.99 Å
   H (0.546, 0.011, 0.533): 1 O at 1.01 Å
   O (0.999, 0.745, 0.100): 1 H at 0.99 Å, 1 P at 1.57 Å, 4 Cs at 3.21–3.87 Å
   O (0.523, 0.752, 0.173): 1 P at 1.50 Å, 3 Cs at 3.10–3.36 Å
   O (0.286, 0.948, 0.375): 1 P at 1.51 Å, 3 Cs at 3.10–3.38 Å
   O (0.720, 0.042, 0.637): 1 H at 1.01 Å, 1 P at 1.58 Å, 3 Cs at 3.08–3.42 Å

---

CsH3Se2O8 polymorphs (±9 kJ/mol)

1) P2_1/c, 209.0 Å³ per formula unit, energy above the lowest 144.7 kJ/mol; a = 8.000 Å, b = 12.434 Å, c = 8.406 Å, β = 90.1 °
   Cs: 11 O at 3.00–3.65 Å
   H: 1 O at 0.98–1.01 Å
   Se: 3 to 4 O at 1.61–1.81 Å
   O: 0 to 1 Se at 1.61–1.81 Å, 1 to 2 Cs at 3.00–3.65 Å, 0 to 1 O at 1.45 Å, 0 to 1 H at 0.98–1.01 Å

2) P2_1/c, 204.4 Å³ per formula unit, energy above the lowest 0.0 kJ/mol; a = 7.675 Å, b = 12.865 Å, c = 8.306 Å, β = 94.3 °
   Cs: 12 O at 3.06–3.92 Å
   H: 1 O at 1.00–1.02 Å
   Se: 4 O at 1.59–1.71 Å
   O: 1 Se at 1.59–1.71 Å, 1 to 2 Cs at 3.06–3.92 Å, 0 to 1 H at 1.00–1.02 Å